Relaxed crystal structures (computed, ±0.03 eV/atom)

### Cu2Sc2O5
Space group Pm (No. 6), 9 atoms in the conventional cell
Cell: a = 5.647 Å, b = 3.342 Å, c = 5.838 Å, β = 106.14 °
Sc ×1 at 0.5119 0.5000 0.5470; neighbours 7 O at 2.14–2.27 Å
Sc ×1 at 0.9940 0.0000 0.4715; neighbours 6 O at 2.04–2.17 Å
Cu ×1 at 0.9898 0.5000 0.9832; neighbours 3 O at 1.82–1.89 Å
Cu ×1 at 0.5122 0.0000 0.0088; neighbours 4 O at 1.90 Å
O ×1 at 0.3507 0.0000 0.6763; neighbours 1 Cu at 1.90 Å, 3 Sc at 2.04–2.14 Å
O ×1 at 0.9108 0.5000 0.6590; neighbours 1 Cu at 1.82 Å, 3 Sc at 2.12–2.16 Å
O ×1 at 0.6059 0.0000 0.3468; neighbours 1 Cu at 1.90 Å, 3 Sc at 2.11–2.19 Å
O ×1 at 0.1259 0.5000 0.3046; neighbours 1 Cu at 1.82 Å, 3 Sc at 2.17–2.24 Å
O ×1 at 0.6481 0.5000 0.9506; neighbours 3 Cu at 1.89–1.91 Å, 1 Sc at 2.27 Å
Volume 105.9 Å³ per formula unit, formation energy -2.436 eV/atom

---

### Cu13Sc13O33
Space group Cm (No. 8), 118 atoms in the conventional cell
Cell: a = 11.389 Å, b = 3.400 Å, c = 35.989 Å, β = 92.37 °
Sc ×2 at 0.2984 0.0000 0.9630; neighbours 6 O at 2.04–2.17 Å
Sc ×2 at 0.3285 0.5000 0.8869; neighbours 6 O at 2.07–2.18 Å
Sc ×2 at 0.3350 0.0000 0.8072; neighbours 7 O at 2.09–2.28 Å
Sc ×2 at 0.3970 0.5000 0.7330; neighbours 6 O at 2.03–2.18 Å
Sc ×2 at 0.4048 0.0000 0.6526; neighbours 7 O at 2.09–2.28 Å
Sc ×2 at 0.4676 0.5000 0.5781; neighbours 6 O at 2.03–2.18 Å
Sc ×2 at 0.4753 0.0000 0.4977; neighbours 7 O at 2.10–2.28 Å
Sc ×2 at 0.0418 0.0000 0.4236; neighbours 6 O at 2.02–2.19 Å
Sc ×2 at 0.0724 0.5000 0.3475; neighbours 6 O at 2.08–2.17 Å
Sc ×2 at 0.0840 0.0000 0.2687; neighbours 7 O at 2.08–2.34 Å
Sc ×2 at 0.1327 0.5000 0.1921; neighbours 7 O at 2.07–2.50 Å
Sc ×2 at 0.1766 0.0000 0.1147; neighbours 7 O at 2.09–2.45 Å
Sc ×2 at 0.2258 0.5000 0.0371; neighbours 7 O at 2.09–2.35 Å
Cu ×2 at 0.0194 0.0000 0.0022; neighbours 4 O at 1.77–1.84 Å
Cu ×2 at 0.0655 0.5000 0.9231; neighbours 2 O at 1.81 Å
Cu ×2 at 0.0873 0.0000 0.8464; neighbours 3 O at 1.85–1.88 Å
Cu ×2 at 0.1228 0.5000 0.7757; neighbours 4 O at 1.86–1.88 Å
Cu ×2 at 0.1566 0.0000 0.6896; neighbours 3 O at 1.84–1.87 Å
Cu ×2 at 0.2270 0.0000 0.5343; neighbours 3 O at 1.84–1.87 Å
Cu ×2 at 0.1939 0.5000 0.6197; neighbours 4 O at 1.86–1.88 Å
Cu ×2 at 0.2657 0.5000 0.4643; neighbours 4 O at 1.86–1.88 Å
Cu ×2 at 0.3080 0.0000 0.3838; neighbours 2 O at 1.81 Å
Cu ×2 at 0.3334 0.5000 0.3051; neighbours 3 O at 1.84–1.90 Å
Cu ×2 at 0.3703 0.0000 0.2315; neighbours 5 O at 1.86–2.17 Å
Cu ×2 at 0.4612 0.0000 0.0782; neighbours 5 O at 1.80–2.39 Å
Cu ×2 at 0.4135 0.5000 0.1557; neighbours 5 O at 1.82–2.30 Å
O ×2 at 0.3589 0.5000 0.9940; neighbours 1 Cu at 1.84 Å, 3 Sc at 2.13–2.21 Å
O ×2 at 0.4070 0.0000 0.9167; neighbours 1 Cu at 1.81 Å, 3 Sc at 2.11–2.18 Å
O ×2 at 0.4253 0.5000 0.8394; neighbours 1 Cu at 1.85 Å, 3 Sc at 2.07–2.28 Å
O ×2 at 0.2231 0.5000 0.9328; neighbours 1 Cu at 1.81 Å, 3 Sc at 2.08–2.17 Å
O ×2 at 0.4625 0.0000 0.7629; neighbours 1 Cu at 1.86 Å, 3 Sc at 2.13–2.20 Å
O ×2 at 0.2459 0.0000 0.8610; neighbours 1 Cu at 1.86 Å, 3 Sc at 2.14–2.22 Å
O ×2 at 0.1389 0.0000 0.7974; neighbours 3 Cu at 1.88 Å, 1 Sc at 2.25 Å
O ×2 at 0.4952 0.5000 0.6849; neighbours 1 Cu at 1.84 Å, 3 Sc at 2.10–2.28 Å
O ×2 at 0.2883 0.5000 0.7764; neighbours 1 Cu at 1.88 Å, 3 Sc at 2.03–2.09 Å
O ×2 at 0.0333 0.5000 0.6078; neighbours 1 Cu at 1.86 Å, 3 Sc at 2.13–2.22 Å
O ×2 at 0.3132 0.0000 0.7050; neighbours 1 Cu at 1.85 Å, 3 Sc at 2.18 Å
O ×2 at 0.2089 0.0000 0.6409; neighbours 3 Cu at 1.87 Å, 1 Sc at 2.25 Å
O ×2 at 0.0655 0.0000 0.5298; neighbours 1 Cu at 1.84 Å, 3 Sc at 2.10–2.28 Å
O ×2 at 0.3594 0.5000 0.6216; neighbours 1 Cu at 1.88 Å, 3 Sc at 2.03–2.09 Å
O ×2 at 0.1043 0.5000 0.4535; neighbours 1 Cu at 1.86 Å, 3 Sc at 2.12–2.21 Å
O ×2 at 0.3833 0.0000 0.5501; neighbours 1 Cu at 1.85 Å, 3 Sc at 2.18–2.20 Å
O ×2 at 0.2807 0.0000 0.4860; neighbours 3 Cu at 1.87 Å, 1 Sc at 2.24 Å
O ×2 at 0.1498 0.0000 0.3768; neighbours 1 Cu at 1.81 Å, 3 Sc at 2.13–2.17 Å
O ×2 at 0.4310 0.5000 0.4660; neighbours 1 Cu at 1.88 Å, 3 Sc at 2.02–2.10 Å
O ×2 at 0.1718 0.5000 0.3003; neighbours 1 Cu at 1.84 Å, 3 Sc at 2.08–2.26 Å
O ×2 at 0.4654 0.0000 0.3928; neighbours 1 Cu at 1.81 Å, 3 Sc at 2.08–2.19 Å
O ×2 at 0.2067 0.0000 0.2239; neighbours 1 Cu at 1.87 Å, 3 Sc at 2.18–2.20 Å
O ×2 at 0.4909 0.5000 0.3203; neighbours 1 Cu at 1.85 Å, 3 Sc at 2.15–2.18 Å
O ×2 at 0.3810 0.5000 0.2551; neighbours 3 Cu at 1.90 Å, 1 Sc at 2.34 Å
O ×2 at 0.2523 0.5000 0.1466; neighbours 1 Cu at 1.85 Å, 3 Sc at 2.17–2.21 Å
O ×2 at 0.0331 0.5000 0.2391; neighbours 1 Cu at 1.86 Å, 3 Sc at 2.07 Å
O ×2 at 0.4187 0.0000 0.1739; neighbours 3 Cu at 1.82–2.17 Å, 1 Sc at 2.50 Å
O ×2 at 0.2996 0.0000 0.0690; neighbours 1 Cu at 1.86 Å, 3 Sc at 2.20 Å
O ×2 at 0.0753 0.0000 0.1617; neighbours 1 Cu at 1.85 Å, 3 Sc at 2.09–2.11 Å
O ×2 at 0.4683 0.5000 0.0948; neighbours 3 Cu at 1.80–2.30 Å, 1 Sc at 2.45 Å
O ×2 at 0.1235 0.5000 0.0840; neighbours 1 Cu at 1.85 Å, 3 Sc at 2.09 Å
O ×2 at 0.0281 0.5000 0.0161; neighbours 3 Cu at 1.77–2.39 Å, 1 Sc at 2.35 Å
O ×2 at 0.1805 0.0000 0.0042; neighbours 1 Cu at 1.83 Å, 3 Sc at 2.04–2.12 Å
Volume 696.2 Å³ per formula unit, formation energy -2.406 eV/atom

---

### Cu4Se3O10
Space group P-1 (No. 2), 34 atoms in the conventional cell
Cell: a = 7.933 Å, b = 8.122 Å, c = 8.342 Å, α = 77.51 °, β = 65.39 °, γ = 81.68 °
Cu ×2 at 0.6787 0.5521 0.3900; neighbours 5 O at 1.91–2.34 Å
Cu ×2 at 0.0901 0.5620 0.2598; neighbours 5 O at 1.92–2.24 Å
Cu ×2 at 0.5117 0.3709 0.1751; neighbours 5 O at 1.92–2.24 Å
Cu ×2 at 0.6049 0.1618 0.4841; neighbours 5 O at 1.92–2.34 Å
Se ×2 at 0.1605 0.1855 0.4723; neighbours 3 O at 1.69–1.71 Å
Se ×2 at 0.9480 0.2827 0.1180; neighbours 3 O at 1.67–1.74 Å
Se ×2 at 0.4048 0.7937 0.1638; neighbours 3 O at 1.68–1.71 Å
O ×2 at 0.5293 0.3850 0.3947; neighbours 4 Cu at 1.91–1.97 Å
O ×2 at 0.1411 0.2895 0.6373; neighbours 1 Se at 1.71 Å, 2 Cu at 1.97–2.01 Å
O ×2 at 0.3701 0.0797 0.4237; neighbours 1 Se at 1.69 Å, 2 Cu at 1.96–2.34 Å
O ×2 at 0.2324 0.3450 0.2909; neighbours 1 Se at 1.71 Å, 2 Cu at 1.98–2.04 Å
O ×2 at 0.7842 0.3245 0.0313; neighbours 1 Se at 1.70 Å, 2 Cu at 2.01–2.24 Å
O ×2 at 0.9107 0.4639 0.2102; neighbours 1 Se at 1.74 Å, 2 Cu at 1.95–1.98 Å
O ×2 at 0.8543 0.1359 0.2979; neighbours 1 Se at 1.67 Å, 1 Cu at 1.96 Å
O ×2 at 0.5214 0.6420 0.0409; neighbours 1 Se at 1.69 Å, 2 Cu at 1.95–2.24 Å
O ×2 at 0.2264 0.6851 0.3333; neighbours 1 Se at 1.71 Å, 1 Cu at 1.92 Å
O ×2 at 0.5448 0.7958 0.2689; neighbours 1 Se at 1.68 Å, 2 Cu at 1.98–2.34 Å
Volume 238.1 Å³ per formula unit, formation energy -0.895 eV/atom

---

### CuSeO5
Space group P2_1/c (No. 14), 28 atoms in the conventional cell
Cell: a = 5.405 Å, b = 10.615 Å, c = 6.807 Å, β = 109.97 °
Cu ×4 at 0.0626 0.1244 0.4117; neighbours 4 O at 1.91–2.01 Å
Se ×4 at 0.3460 0.6499 0.8573; neighbours 3 O at 1.68–1.76 Å
O ×4 at 0.1291 0.7677 0.8278; neighbours 1 Se at 1.68 Å, 1 Cu at 1.97 Å
O ×4 at 0.7876 0.0488 0.5005; neighbours 1 Se at 1.76 Å, 2 Cu at 1.96–2.01 Å
O ×4 at 0.6065 0.7018 0.0574; neighbours 1 Se at 1.68 Å, 1 Cu at 1.91 Å
O ×4 at 0.7502 0.9580 0.1099; neighbours 1 O at 1.20 Å
O ×4 at 0.2354 0.4256 0.5552; neighbours 1 O at 1.20 Å
Volume 91.8 Å³ per formula unit, formation energy -0.589 eV/atom